Relaxed crystal structures (computed, ±0.03 eV per atom)

### Cs2AgNdCl6
Space group Fm-3m (No. 225), 40 atoms in the conventional cell
Cell: a = 10.764 Å
Cs ×8; neighbours 12 Cl at 3.81 Å
Nd ×4; neighbours 6 Cl at 2.69 Å
Ag ×4; neighbours 6 Cl at 2.70 Å
Cl ×24; neighbours 1 Nd at 2.69 Å, 1 Ag at 2.70 Å, 4 Cs at 3.81 Å
Volume 311.8 Å³ per formula unit, formation energy −21.64 eV per formula unit
Same arrangement of atoms: Sr2NiBiO6, Sr2SmBiO6, Cs2RbCeCl6, Cs2NaScCl6

### Cs2AgSbCl6
Space group Fm-3m (No. 225), 40 atoms in the conventional cell
Cell: a = 10.593 Å
Cs ×8; neighbours 12 Cl at 3.75 Å
Ag ×4; neighbours 6 Cl at 2.68 Å
Sb ×4; neighbours 6 Cl at 2.62 Å
Cl ×24; neighbours 1 Sb at 2.62 Å, 1 Ag at 2.68 Å, 4 Cs at 3.75 Å
Volume 297.2 Å³ per formula unit, formation energy −15.11 eV per formula unit
Same arrangement of atoms: Ca2FeWO6, K2NaScF6, K2HgYF6, K2LiSbCl6


Relaxed crystal structure

### Ag6MgMo2ClO7F3
Space group P1 (No. 1), 20 atoms in the conventional cell
Cell: a = 5.530 Å, b = 7.754 Å, c = 8.064 Å, α = 112.56 °, β = 102.24 °, γ = 92.32 °
Mg ×1 at 0.6921 0.9578 0.8221; neighbours 3 F at 2.01 Å, 2 O at 2.01 Å, 1 Cl at 2.54 Å
Ag ×1 at 0.9379 0.6953 0.0830; neighbours 2 O at 2.30–2.43 Å, 1 Ag at 2.70 Å
Ag ×1 at 0.1687 0.6087 0.6655; neighbours 3 O at 2.37–2.68 Å, 1 Cl at 2.50 Å, 1 F at 2.55 Å
Ag ×1 at 0.1573 0.8534 0.4562; neighbours 1 F at 2.40 Å, 1 Cl at 2.67 Å, 1 Ag at 2.70 Å
Ag ×1 at 0.8920 0.4822 0.2799; neighbours 2 O at 2.35–2.74 Å, 1 F at 2.50 Å, 1 Cl at 3.18 Å
Ag ×1 at 0.6591 0.8260 0.3305; neighbours 2 O at 2.33–2.50 Å, 1 Cl at 2.64 Å, 2 Ag at 2.70 Å
Ag ×1 at 0.4658 0.4883 0.0220; neighbours 3 O at 2.35–2.49 Å
Mo ×1 at 0.8043 0.3016 0.6644; neighbours 4 O at 1.74–1.80 Å
Mo ×1 at 0.3118 0.0508 0.0528; neighbours 3 O at 1.72–1.80 Å, 3 F at 2.10–2.19 Å
Cl ×1 at 0.5212 0.6590 0.5325; neighbours 4 Ag at 2.50–3.18 Å, 1 Mg at 2.54 Å
O ×1 at 0.3803 0.0204 0.2597; neighbours 1 Mo at 1.74 Å, 1 Ag at 2.33 Å
O ×1 at 0.8459 0.3093 0.4574; neighbours 1 Mo at 1.76 Å, 2 Ag at 2.35–2.61 Å
O ×1 at 0.0255 0.8933 0.9253; neighbours 1 Mo at 1.80 Å, 1 Mg at 2.02 Å, 2 Ag at 2.43–2.68 Å
O ×1 at 0.5251 0.3764 0.7123; neighbours 1 Mo at 1.74 Å, 1 Ag at 2.41 Å
O ×1 at 0.0554 0.4586 0.8504; neighbours 1 Mo at 1.80 Å, 3 Ag at 2.30–2.37 Å
O ×1 at 0.2262 0.2729 0.1111; neighbours 1 Mo at 1.72 Å, 2 Ag at 2.49–2.74 Å
O ×1 at 0.8048 0.0664 0.6562; neighbours 1 Mo at 1.80 Å, 1 Mg at 2.01 Å, 1 Ag at 2.50 Å
F ×1 at 0.6709 0.1610 0.0645; neighbours 1 Mg at 2.02 Å, 1 Mo at 2.10 Å, 1 Ag at 2.50 Å
F ×1 at 0.3449 0.0277 0.7799; neighbours 1 Mg at 2.01 Å, 1 Mo at 2.19 Å, 1 Ag at 2.40 Å
F ×1 at 0.5149 0.8242 0.9410; neighbours 1 Mg at 2.01 Å, 1 Mo at 2.13 Å, 1 Ag at 2.55 Å
Volume 309.2 Å³ per formula unit, formation energy -29.43 eV per formula unit